## Relaxed crystal structure (calculated, ±0.03 eV per atom)

### CaV2P3O12
Space group P2_1/c (No. 14), 72 atoms in the conventional cell
Cell: a = 6.313 Å, b = 19.706 Å, c = 8.866 Å, β = 133.66 °
Ca ×4 at 0.7148 0.9242 0.5697; neighbours 9 O at 2.18–3.07 Å
V ×4 at 0.1738 0.7880 0.6088; neighbours 6 O at 1.72–2.14 Å
V ×4 at 0.8435 0.5958 0.7401; neighbours 6 O at 1.94–2.18 Å
P ×4 at 0.6606 0.7519 0.5995; neighbours 4 O at 1.53–1.56 Å
P ×4 at 0.3538 0.9484 0.7292; neighbours 4 O at 1.50–1.61 Å
P ×4 at 0.2115 0.6197 0.6139; neighbours 4 O at 1.46–1.62 Å
O ×4 at 0.4255 0.7893 0.9019; neighbours 1 P at 1.53 Å, 1 V at 1.89 Å
O ×4 at 0.5841 0.9185 0.9422; neighbours 1 P at 1.50 Å, 1 V at 1.94 Å
O ×4 at 0.0141 0.9110 0.9067; neighbours 1 P at 1.46 Å, 1 Ca at 2.18 Å
O ×4 at 0.1528 0.9988 0.7146; neighbours 1 P at 1.54 Å, 1 V at 1.95 Å, 1 Ca at 2.56 Å
O ×4 at 0.5356 0.6104 0.7408; neighbours 1 P at 1.52 Å, 1 V at 1.97 Å, 1 Ca at 2.39 Å
O ×4 at 0.1235 0.2000 0.7216; neighbours 1 P at 1.56 Å, 2 V at 2.07–2.14 Å
O ×4 at 0.4641 0.9781 0.6382; neighbours 1 P at 1.50 Å, 2 Ca at 2.31–2.35 Å
O ×4 at 0.1683 0.2985 0.9219; neighbours 1 P at 1.53 Å, 1 V at 1.99 Å, 1 Ca at 2.57 Å
O ×4 at 0.1314 0.8886 0.5745; neighbours 1 P at 1.61 Å, 2 V at 2.00–2.18 Å, 1 Ca at 2.69 Å
O ×4 at 0.5153 0.7975 0.6455; neighbours 1 P at 1.53 Å, 1 V at 1.95 Å, 1 Ca at 3.07 Å
O ×4 at 0.1544 0.7011 0.5840; neighbours 1 P at 1.62 Å, 1 V at 1.72 Å
O ×4 at 0.1775 0.6011 0.7642; neighbours 1 P at 1.53 Å, 1 V at 1.97 Å, 1 Ca at 2.53 Å
Volume 199.5 Å³ per formula unit, formation energy -48.94 eV per formula unit